## Crystal structures (calculated, ±5 kJ/mol per atom)

### CaCeHg2
Space group Fm-3m (No. 225), 16 atoms in the conventional cell
Cell: a = 7.547 Å
Ca ×4 at 0.5000 0.0000 0.0000
Ce ×4 at 0.0000 0.0000 0.0000
Hg ×8 at 0.7500 0.2500 0.7500
Volume 107.5 Å³ per formula unit, formation energy -242 kJ/mol
Same arrangement of atoms: SmHoIn2, Mg2HoSc, CaLaHg2, YbPmAu2

---

### CaCeIn2
Space group Fm-3m (No. 225), 16 atoms in the conventional cell
Cell: a = 7.694 Å
Ca ×4 at 0.0000 0.5000 0.0000
Ce ×4 at 0.0000 0.5000 0.5000
In ×8 at 0.2500 0.2500 0.7500
Volume 113.9 Å³ per formula unit, formation energy -203 kJ/mol
Same arrangement of atoms: NaHoTl2, NdErIn2, HfZrZn2, Mg2NdSm

---

### KCaCeMnO6
Space group F-43m (No. 216), 40 atoms in the conventional cell
Cell: a = 8.080 Å
K ×4 at 0.0000 0.0000 0.0000
Ca ×4 at 0.0000 0.0000 0.5000
Ce ×4 at 0.7500 0.7500 0.7500
Mn ×4 at 0.7500 0.7500 0.2500
O ×24 at 0.0191 0.2500 0.2500
Volume 131.9 Å³ per formula unit, formation energy -2349 kJ/mol
Same arrangement of atoms: NaSrInWO6, NaEuZrWO6, KSrPrNbO6, BaSrGdNbO6

---

## Crystal structures (±0.05 eV per atom)

KCaCeNbO6
Space group F-43m (No. 216), 40 atoms in the conventional cell
Cell: a = 8.340 Å
K ×4 at 0.0000 0.0000 0.0000; neighbours 12 O at 2.95 Å
Ca ×4 at 0.0000 0.0000 0.5000; neighbours 12 O at 2.95 Å
Ce ×4 at 0.2500 0.2500 0.7500; neighbours 6 O at 2.20 Å
Nb ×4 at 0.7500 0.2500 0.7500; neighbours 6 O at 1.97 Å
O ×24 at 0.5134 0.2500 0.7500; neighbours 1 Nb at 1.97 Å, 1 Ce at 2.20 Å, 2 Ca at 2.95 Å, 2 K at 2.95 Å
Volume 145.0 Å³ per formula unit, formation energy -30.14 eV per formula unit

KCaCeSbO6
Space group F-43m (No. 216), 40 atoms in the conventional cell
Cell: a = 8.297 Å
K ×4 at 0.7500 0.7500 0.7500; neighbours 12 O at 2.94 Å
Ca ×4 at 0.7500 0.7500 0.2500; neighbours 12 O at 2.94 Å
Ce ×4 at 0.0000 0.0000 0.0000; neighbours 6 O at 2.18 Å
Sb ×4 at 0.0000 0.5000 0.0000; neighbours 6 O at 1.96 Å
O ×24 at 0.7367 0.0000 0.0000; neighbours 1 Sb at 1.96 Å, 1 Ce at 2.18 Å, 2 K at 2.94 Å, 2 Ca at 2.94 Å
Volume 142.8 Å³ per formula unit, formation energy -26.43 eV per formula unit

CaMg14Ce
Space group P-4m2 (No. 115), 16 atoms in the conventional cell
Cell: a = 7.099 Å, c = 7.781 Å
Ca ×1 at 0.0000 0.0000 0.0000; neighbours 14 Mg at 3.29–3.89 Å
Ce ×1 at 0.5000 0.5000 0.0000; neighbours 14 Mg at 3.28–3.89 Å
Mg ×1 at 0.0000 0.0000 0.5000; neighbours 8 Mg at 3.09 Å, 2 Ca at 3.89 Å
Mg ×1 at 0.5000 0.5000 0.5000; neighbours 8 Mg at 3.08 Å, 2 Ce at 3.89 Å
Mg ×2 at 0.0000 0.5000 0.0265; neighbours 9 Mg at 3.24–3.35 Å, 2 Ce at 3.56 Å, 2 Ca at 3.56 Å
Mg ×2 at 0.0000 0.5000 0.4460; neighbours 9 Mg at 3.07–3.26 Å
Mg ×8 at 0.2749 0.2264 0.2707; neighbours 8 Mg at 3.07–3.35 Å, 1 Ce at 3.28 Å, 1 Ca at 3.29 Å
Volume 392.1 Å³ per formula unit, formation energy -0.44 eV per formula unit